DyCuAl polymorphs (calculated, ±7 meV/atom)

A) P-62m, 56.3 Å³ per formula unit, energy above the lowest 0 meV/atom; a = 6.970 Å, c = 4.017 Å
   Dy (0.000, 0.416, 0.500): 5 Cu at 2.90 Å, 6 Al at 3.15–3.22 Å, 6 Dy at 3.63–4.02 Å
   Al (0.000, 0.764, 0.000): 4 Cu at 2.60–2.73 Å, 2 Al at 2.85 Å, 6 Dy at 3.15–3.22 Å
   Cu (0.333, 0.667, 0.000): 3 Al at 2.73 Å, 6 Dy at 2.90 Å
   Cu (0.000, 0.000, 0.500): 6 Al at 2.60 Å, 3 Dy at 2.90 Å
B) Imma, 54.7 Å³ per formula unit, energy above the lowest 62 meV/atom; a = 5.411 Å, b = 5.426 Å, c = 7.445 Å
   Dy (0.000, 0.750, 0.377): 6 Cu at 3.09–3.18 Å, 6 Al at 3.12–3.16 Å, 4 Dy at 3.27–3.30 Å
   Al (0.500, 0.500, 0.500): 4 Cu at 2.67 Å, 2 Al at 2.71 Å, 6 Dy at 3.12–3.16 Å
   Cu (0.750, 0.750, 0.750): 4 Al at 2.67 Å, 2 Cu at 2.71 Å, 6 Dy at 3.09–3.18 Å

---

DyCuGe polymorphs

a) P-6m2, 56.3 Å³ per formula unit, energy above the lowest 60 meV/atom
   Dy: 6 Ge at 3.05 Å, 6 Cu at 3.05 Å, 8 Dy at 3.73–4.18 Å
   Cu: 3 Ge at 2.41 Å, 6 Dy at 3.05 Å
   Ge: 3 Cu at 2.41 Å, 6 Dy at 3.05 Å

b) P-3m1, 58.0 Å³ per formula unit, energy above the lowest 389 meV/atom
   Dy: 6 Cu at 2.99–3.06 Å, 6 Ge at 3.00–3.25 Å, 8 Dy at 3.46–4.30 Å
   Cu: 3 Cu at 2.49 Å, 6 Dy at 2.99–3.06 Å
   Ge: 3 Ge at 2.52 Å, 6 Dy at 3.00–3.25 Å

c) P6_3mc, 55.6 Å³ per formula unit, energy above the lowest 0 meV/atom
   Dy: 6 Cu at 2.91–3.16 Å, 6 Ge at 2.94–3.13 Å, 8 Dy at 3.59–4.23 Å
   Cu: 3 Ge at 2.47 Å, 6 Dy at 2.91–3.16 Å
   Ge: 3 Cu at 2.47 Å, 6 Dy at 2.94–3.13 Å

---

DyCuTe2 polymorphs (±3 kJ/mol)

A) P3m1, 111.3 Å³ per formula unit, relative energy 3.2 kJ/mol; a = 4.331 Å, c = 6.850 Å
   Dy (0.000, 0.000, 0.991): 6 Te at 3.01–3.12 Å, 3 Cu at 3.59 Å, 6 Dy at 4.33 Å
   Cu (0.333, 0.667, 0.368): 4 Te at 2.60 Å, 3 Dy at 3.59 Å
   Te (0.333, 0.667, 0.748): 1 Cu at 2.60 Å, 3 Dy at 3.01 Å
   Te (0.667, 0.333, 0.263): 3 Cu at 2.60 Å, 3 Dy at 3.12 Å
B) P2/m, 110.0 Å³ per formula unit, relative energy 0.0 kJ/mol; a = 6.836 Å, b = 4.309 Å, c = 7.467 Å, β = 90.7 °
   Dy (0.000, 0.000, 0.000): 6 Te at 3.07–3.11 Å, 4 Cu at 3.46 Å, 6 Dy at 4.31 Å
   Dy (0.000, 0.500, 0.500): 6 Te at 3.01–3.05 Å, 2 Cu at 3.49 Å, 6 Dy at 4.31 Å
   Cu (0.646, 0.500, 0.159): 4 Te at 2.59–2.66 Å, 1 Cu at 3.09 Å, 3 Dy at 3.46–3.49 Å
   Te (0.258, 0.500, 0.176): 2 Cu at 2.59–2.66 Å, 3 Dy at 3.01–3.07 Å
   Te (0.263, 0.000, 0.663): 2 Cu at 2.60 Å, 3 Dy at 3.05–3.11 Å

---

DyF3 polymorphs

1) Pnma, 48.1 Å³ per formula unit, relative energy 0.0 kJ/mol
   Dy: 9 F at 2.30–2.48 Å
   F: 3 Dy at 2.30–2.48 Å
   F: 3 Dy at 2.30 Å
2) P-3c1, 46.1 Å³ per formula unit, relative energy 9.3 kJ/mol
   Dy: 11 F at 2.27–2.93 Å
   F: 3 Dy at 2.34 Å
   F: 3 Dy at 2.27 Å
   F: 4 Dy at 2.32–2.93 Å